# Relaxed crystal structure (calculated, from a machine-learned potential, ±1.2 kcal/mol per atom)

K3CuH3B2P4O17
Space group P2_1/c (No. 14), 120 atoms in the conventional cell
Cell: a = 9.575 Å, b = 17.364 Å, c = 9.364 Å, β = 112.16 °
K ×4; neighbours 10 O at 2.58–3.37 Å
K ×4; neighbours 8 O at 2.69–3.09 Å
K ×4; neighbours 9 O at 2.66–3.52 Å
Cu ×4; neighbours 5 O at 1.93–2.20 Å
B ×4; neighbours 4 O at 1.45–1.48 Å
B ×4; neighbours 4 O at 1.45–1.48 Å
P ×4; neighbours 4 O at 1.50–1.56 Å
P ×4; neighbours 4 O at 1.51–1.57 Å
P ×4; neighbours 4 O at 1.48–1.56 Å
P ×4; neighbours 4 O at 1.50–1.58 Å
H ×4; neighbours 1 O at 0.98 Å
H ×4; neighbours 1 O at 1.04 Å
H ×4; neighbours 1 O at 1.01 Å
O ×4; neighbours 1 B at 1.48 Å, 1 P at 1.56 Å, 1 K at 2.66 Å
O ×4; neighbours 2 B at 1.45 Å, 1 Cu at 2.01 Å
O ×4; neighbours 1 P at 1.50 Å, 1 Cu at 1.93 Å, 2 K at 2.58–3.05 Å
O ×4; neighbours 1 B at 1.47 Å, 1 P at 1.56 Å, 2 K at 2.87–3.19 Å
O ×4; neighbours 1 P at 1.51 Å, 1 Cu at 1.93 Å, 1 K at 2.68 Å
O ×4; neighbours 1 B at 1.46 Å, 1 P at 1.55 Å
O ×4; neighbours 1 P at 1.51 Å, 1 Cu at 1.95 Å, 2 K at 2.95–3.05 Å
O ×4; neighbours 1 H at 0.98 Å, 1 P at 1.58 Å, 2 K at 2.87–3.37 Å
O ×4; neighbours 1 P at 1.50 Å, 1 Cu at 2.20 Å, 1 K at 2.89 Å
O ×4; neighbours 1 P at 1.51 Å, 2 K at 2.75–2.85 Å
O ×4; neighbours 1 H at 1.04 Å, 1 P at 1.56 Å, 2 K at 2.66–2.91 Å
O ×4; neighbours 1 P at 1.48 Å, 3 K at 2.73–2.92 Å
O ×4; neighbours 1 B at 1.48 Å, 1 P at 1.55 Å, 1 K at 2.86 Å
O ×4; neighbours 1 H at 1.01 Å, 1 P at 1.56 Å, 2 K at 2.76–3.52 Å
O ×4; neighbours 1 B at 1.48 Å, 1 P at 1.57 Å, 2 K at 3.09–3.19 Å
O ×4; neighbours 1 B at 1.46 Å, 1 P at 1.58 Å, 2 K at 2.82–3.04 Å
O ×4; neighbours 1 P at 1.50 Å, 2 K at 2.69–3.23 Å
Volume 360.5 Å³ per formula unit, formation energy -1592 kcal/mol